# Relaxed crystal structure (calculated, ±0.7 kcal/mol per atom)

AlSeBr7
Space group Pc (No. 7), 18 atoms in the conventional cell
Cell: a = 6.562 Å, b = 6.540 Å, c = 14.132 Å, β = 102.09 °
Al ×2 at 0.3007 0.5052 0.6644; neighbours 4 Br at 2.29 Å
Se ×2 at 0.0028 0.9203 0.5022; neighbours 3 Br at 2.30 Å
Br ×2 at 0.1197 0.1283 0.3934; neighbours 1 Se at 2.30 Å
Br ×2 at 0.7354 0.1124 0.5391; neighbours 1 Se at 2.30 Å
Br ×2 at 0.8080 0.3075 0.8949; neighbours 1 Se at 2.31 Å
Br ×2 at 0.9655 0.3937 0.1667; neighbours 1 Al at 2.30 Å
Br ×2 at 0.3796 0.3830 0.0214; neighbours 1 Al at 2.31 Å
Br ×2 at 0.3322 0.8439 0.1749; neighbours 1 Al at 2.29 Å
Br ×2 at 0.5207 0.3429 0.2929; neighbours 1 Al at 2.30 Å
Volume 296.5 Å³ per formula unit, formation energy -139 kcal/mol